Crystal structures (computed, from a machine-learned potential, ±0.07 eV/atom)

### Sr2PdPt
Space group Fm-3m (No. 225), 16 atoms in the conventional cell
Cell: a = 7.301 Å
Sr ×8 at 0.2500 0.2500 0.7500
Pd ×4 at 0.0000 0.0000 0.0000
Pt ×4 at 0.0000 0.5000 0.0000
Volume 97.3 Å³ per formula unit, formation energy -0.561 eV/atom

### Na3YF6
Space group Fm-3m (No. 225), 40 atoms in the conventional cell
Cell: a = 8.607 Å
Na ×8 at 0.7500 0.7500 0.2500
Na ×4 at 0.5000 0.5000 0.0000
Y ×4 at 0.0000 0.0000 0.5000
F ×24 at 0.7477 0.0000 0.0000
Volume 159.4 Å³ per formula unit, formation energy -3.383 eV/atom

### UAuSi
Space group P-6m2 (No. 187), 3 atoms in the conventional cell
Cell: a = 4.240 Å, c = 3.933 Å
U ×1 at 0.6667 0.3333 0.0000
Si ×1 at 0.0000 0.0000 0.5000
Au ×1 at 0.3333 0.6667 0.5000
Volume 61.2 Å³ per formula unit, formation energy -0.428 eV/atom

### Rb5FeO4
Space group P2_1/c (No. 14), 40 atoms in the conventional cell
Cell: a = 7.397 Å, b = 10.728 Å, c = 13.307 Å, β = 122.74 °
Rb ×4 at 0.6187 0.3291 0.7463
Rb ×4 at 0.8757 0.3377 0.1105
Rb ×4 at 0.2656 0.5856 0.5492
Rb ×4 at 0.3353 0.0849 0.5524
Rb ×4 at 0.1468 0.3320 0.3884
Fe ×4 at 0.2179 0.0862 0.2521
O ×4 at 0.7198 0.0847 0.7497
O ×4 at 0.1675 0.1609 0.1068
O ×4 at 0.5407 0.8384 0.6059
O ×4 at 0.9717 0.0919 0.2597
Volume 222.0 Å³ per formula unit, formation energy -1.440 eV/atom

### Ca2CdGe
Space group Fm-3m (No. 225), 16 atoms in the conventional cell
Cell: a = 7.398 Å
Ca ×8 at 0.7500 0.2500 0.7500
Cd ×4 at 0.0000 0.0000 0.0000
Ge ×4 at 0.5000 0.5000 0.5000
Volume 101.2 Å³ per formula unit, formation energy -0.454 eV/atom

### LiV2OF5
Space group Pc (No. 7), 36 atoms in the conventional cell
Cell: a = 4.529 Å, b = 5.067 Å, c = 17.204 Å, β = 104.79 °
Li ×2 at 0.6149 0.0076 0.6189
Li ×2 at 0.3731 0.5196 0.3824
V ×2 at 0.6961 0.5274 0.7158
V ×2 at 0.9659 0.9979 0.9439
V ×2 at 0.0473 0.4928 0.0484
V ×2 at 0.2832 0.9993 0.2842
O ×2 at 0.4719 0.8189 0.7142
O ×2 at 0.1408 0.8706 0.3713
F ×2 at 0.0569 0.3399 0.2927
F ×2 at 0.3885 0.3475 0.6263
F ×2 at 0.7413 0.3316 0.9615
F ×2 at 0.8181 0.8243 0.0385
F ×2 at 0.2638 0.8409 0.5394
F ×2 at 0.1986 0.3486 0.4633
F ×2 at 0.8582 0.3300 0.1245
F ×2 at 0.6128 0.8282 0.8742
F ×2 at 0.5277 0.3291 0.7941
F ×2 at 0.9410 0.8135 0.2065
Volume 95.4 Å³ per formula unit, formation energy -3.016 eV/atom

### V3Sn
Space group Pm-3n (No. 223), 8 atoms in the conventional cell
Cell: a = 4.956 Å
V ×6 at 0.0000 0.7500 0.5000
Sn ×2 at 0.0000 0.0000 0.0000
Volume 60.9 Å³ per formula unit, formation energy -0.171 eV/atom

### Ba2CaWN4
Space group Fddd (No. 70), 128 atoms in the conventional cell, origin choice 2
Cell: a = 10.806 Å, b = 11.948 Å, c = 17.862 Å
Ba ×16 at 0.3026 0.6250 0.1250
Ba ×16 at 0.8750 0.8750 0.9864
Ca ×16 at 0.8750 0.8750 0.2133
W ×16 at 0.1250 0.3667 0.1250
N ×32 at 0.1157 0.7919 0.2099
N ×32 at 0.0149 0.2255 0.3666
Volume 144.1 Å³ per formula unit, formation energy -1.041 eV/atom

* * *

Crystal structure (±0.03 eV/atom)

Hf2N2O
Space group P1 (No. 1), 20 atoms in the conventional cell
Cell: a = 5.394 Å, b = 6.436 Å, c = 6.951 Å, α = 76.70 °, β = 89.62 °, γ = 89.99 °
Hf ×1 at 0.7114 0.8709 0.1506; neighbours 6 N at 2.13–2.76 Å, 1 O at 2.13 Å
Hf ×1 at 0.7020 0.3709 0.1531; neighbours 5 N at 2.11–2.30 Å, 2 O at 2.16–2.41 Å
Hf ×1 at 0.1978 0.3229 0.3464; neighbours 5 N at 2.14–2.33 Å, 2 O at 2.16–2.46 Å
Hf ×1 at 0.2132 0.8218 0.3428; neighbours 5 N at 2.09–2.25 Å, 2 O at 2.27–2.48 Å
Hf ×1 at 0.7694 0.5048 0.6097; neighbours 4 N at 2.11–2.19 Å, 2 O at 2.13 Å
Hf ×1 at 0.7644 0.0082 0.6051; neighbours 4 N at 2.10–2.20 Å, 2 O at 2.13–2.15 Å
Hf ×1 at 0.3099 0.6929 0.8667; neighbours 4 N at 2.11–2.53 Å, 3 O at 2.16–2.27 Å
Hf ×1 at 0.2747 0.1847 0.8960; neighbours 4 N at 2.13–2.18 Å, 2 O at 2.14 Å
N ×1 at 0.4303 0.6163 0.1802; neighbours 5 Hf at 2.19–2.33 Å
N ×1 at 0.4235 0.1082 0.1949; neighbours 5 Hf at 2.18–2.27 Å
N ×1 at 0.9269 0.5833 0.3119; neighbours 5 Hf at 2.18–2.30 Å
N ×1 at 0.9252 0.0799 0.3068; neighbours 5 Hf at 2.19–2.28 Å
N ×1 at 0.5200 0.7730 0.5307; neighbours 5 Hf at 2.09–2.76 Å
N ×1 at 0.0424 0.2476 0.6381; neighbours 4 Hf at 2.14–2.20 Å
N ×1 at 0.5492 0.9535 0.8652; neighbours 4 Hf at 2.10–2.14 Å
N ×1 at 0.5467 0.4310 0.8674; neighbours 4 Hf at 2.11–2.13 Å
O ×1 at 0.5538 0.2889 0.4893; neighbours 4 Hf at 2.13–2.41 Å
O ×1 at 0.0239 0.7490 0.6440; neighbours 4 Hf at 2.14–2.27 Å
O ×1 at 0.0594 0.9006 0.9987; neighbours 4 Hf at 2.13–2.48 Å
O ×1 at 0.0557 0.4154 0.0024; neighbours 4 Hf at 2.15–2.46 Å
Volume 58.7 Å³ per formula unit, formation energy -2.339 eV/atom